# Li2CrP2O7 polymorphs (computed, machine-learned potential, ±1.9 kcal/mol)

1) P2_1, 144.1 Å³ per formula unit, energy above the lowest 5.0 kcal/mol; a = 5.192 Å, b = 8.408 Å, c = 7.027 Å, β = 110.1 °
   Li: 4 O at 1.87–2.11 Å
   Cr: 5 O at 2.00–2.40 Å
   P: 4 O at 1.50–1.60 Å
   O: 1 to 2 P at 1.50–1.60 Å, 0 to 2 Li at 1.87–2.11 Å, 0 to 1 Cr at 2.00–2.40 Å
2) P1, 135.8 Å³ per formula unit, energy above the lowest 11.8 kcal/mol; a = 6.534 Å, b = 9.141 Å, c = 10.356 Å, α = 68.0 °, β = 88.7 °, γ = 72.2 °
   Li: 3 to 5 O at 1.84–2.37 Å
   Cr: 5 to 6 O at 2.01–2.39 Å
   P: 4 O at 1.50–1.63 Å
   O: 1 to 2 P at 1.50–1.63 Å, 0 to 3 Li at 1.84–2.37 Å, 0 to 2 Cr at 2.01–2.39 Å
3) C2/c, 149.0 Å³ per formula unit, energy above the lowest 0.0 kcal/mol; a = 15.287 Å, b = 4.903 Å, c = 8.732 Å, β = 114.4 °
   Li: 4 O at 1.88–1.96 Å
   Cr: 4 O at 1.99 Å
   P: 4 O at 1.49–1.62 Å
   O: 1 to 2 P at 1.49–1.62 Å, 0 to 2 Li at 1.88–1.96 Å, 0 to 1 Cr at 1.99 Å


# Li2CrP4O12 polymorphs (±12 kJ/mol)

A) Cc, 253.1 Å³ per formula unit, energy above the lowest 59.9 kJ/mol; a = 9.098 Å, b = 14.137 Å, c = 8.126 Å, β = 104.4 °
   Li: 4 to 5 O at 1.83–2.38 Å
   Cr: 6 O at 2.00–2.49 Å
   P: 4 O at 1.46–1.60 Å
   O: 1 to 2 P at 1.46–1.60 Å, 0 to 1 Cr at 2.00–2.49 Å, 0 to 2 Li at 1.83–2.38 Å

B) C2/c, 231.5 Å³ per formula unit, energy above the lowest 30.9 kJ/mol; a = 9.037 Å, b = 14.041 Å, c = 7.309 Å, β = 93.0 °
   Li: 4 O at 1.99–2.16 Å
   Cr: 4 O at 2.00–2.05 Å
   P: 4 O at 1.48–1.59 Å
   O: 1 to 2 P at 1.48–1.59 Å, 0 to 1 Cr at 2.00–2.05 Å, 0 to 2 Li at 1.99–2.16 Å

C) P2_1/c, 214.9 Å³ per formula unit, energy above the lowest 0.0 kJ/mol; a = 9.305 Å, b = 9.894 Å, c = 9.385 Å, β = 95.7 °
   Li: 4 to 5 O at 1.92–2.43 Å
   Cr: 6 O at 2.00–2.48 Å
   P: 4 O at 1.47–1.60 Å
   O: 1 to 2 P at 1.47–1.60 Å, 0 to 1 Cr at 2.00–2.48 Å, 0 to 2 Li at 1.92–2.43 Å

D) P2_1/c, 252.0 Å³ per formula unit, energy above the lowest 64.2 kJ/mol; a = 7.706 Å, b = 11.937 Å, c = 12.390 Å, β = 117.8 °
   Li: 3 O at 1.81–2.04 Å
   Cr: 5 O at 2.00–2.46 Å
   P: 4 O at 1.48–1.62 Å
   O: 1 to 2 P at 1.48–1.62 Å, 0 to 2 Li at 1.81–2.04 Å, 0 to 1 Cr at 2.00–2.46 Å